Relaxed crystal structures (computed, machine-learned potential, ±5 kJ/mol per atom)

### MgMo2WTe2Se2S2
Space group P1 (No. 1), 10 atoms in the conventional cell
Cell: a = 3.322 Å, b = 3.322 Å, c = 32.935 Å, α = 87.92 °, β = 87.81 °, γ = 60.00 °
Mg ×1 at 0.7386 0.8099 0.7709
Te ×1 at 0.1449 0.2117 0.4858
Te ×1 at 0.1754 0.2377 0.3714
Mo ×1 at 0.3726 0.4473 0.8969
Mo ×1 at 0.1052 0.1740 0.6349
W ×1 at 0.8268 0.8914 0.4286
Se ×1 at 0.7853 0.8520 0.5847
Se ×1 at 0.7585 0.8292 0.6852
S ×1 at 0.6938 0.7703 0.9425
S ×1 at 0.7180 0.7910 0.8512
Volume 314.4 Å³ per formula unit, formation energy -458 kJ/mol

### Li11Ni12O24
Space group P1 (No. 1), 47 atoms in the conventional cell
Cell: a = 7.564 Å, b = 7.593 Å, c = 8.505 Å, α = 107.49 °, β = 104.31 °, γ = 111.27 °
Li ×1 at 0.2578 0.5069 0.7615
Li ×1 at 0.4052 0.1732 0.2405
Li ×1 at 0.4999 0.0022 0.5021
Li ×1 at 0.6930 0.6881 0.0079
Li ×1 at 0.7449 0.4916 0.2438
Li ×1 at 0.8335 0.3355 0.5029
Li ×1 at 0.9133 0.1611 0.7580
Li ×1 at 0.0855 0.8417 0.2440
Li ×1 at 0.1710 0.6648 0.5003
Li ×1 at 0.3063 0.3074 0.9871
Li ×1 at 0.6000 0.8294 0.7602
Ni ×1 at 0.1274 0.2513 0.3710
Ni ×1 at 0.3853 0.7559 0.1292
Ni ×1 at 0.5397 0.4089 0.6221
Ni ×1 at 0.6123 0.2443 0.8722
Ni ×1 at 0.7127 0.0838 0.1238
Ni ×1 at 0.7986 0.9224 0.3790
Ni ×1 at 0.8729 0.7465 0.6260
Ni ×1 at 0.9572 0.5798 0.8773
Ni ×1 at 0.0410 0.4188 0.1224
Ni ×1 at 0.2019 0.0798 0.6237
Ni ×1 at 0.2857 0.9141 0.8757
Ni ×1 at 0.4633 0.5921 0.3757
O ×1 at 0.0702 0.6354 0.7112
O ×1 at 0.3199 0.1408 0.4582
O ×1 at 0.4946 0.8076 0.9610
O ×1 at 0.5725 0.6560 0.2098
O ×1 at 0.3722 0.5429 0.5515
O ×1 at 0.7104 0.2883 0.6951
O ×1 at 0.7839 0.1302 0.9370
O ×1 at 0.6366 0.0453 0.3131
O ×1 at 0.8964 0.9618 0.2080
O ×1 at 0.9826 0.8182 0.4449
O ×1 at 0.7582 0.6655 0.7970
O ×1 at 0.8639 0.5334 0.0548
O ×1 at 0.1347 0.4676 0.9472
O ×1 at 0.2431 0.3341 0.2001
O ×1 at 0.0181 0.1838 0.5545
O ×1 at 0.1001 0.0351 0.7918
O ×1 at 0.3621 0.9558 0.6877
O ×1 at 0.2157 0.8695 0.0640
O ×1 at 0.2917 0.7097 0.3094
O ×1 at 0.6302 0.4671 0.4280
O ×1 at 0.4200 0.3426 0.7998
O ×1 at 0.5036 0.1873 0.0385
O ×1 at 0.6809 0.8609 0.5435
O ×1 at 0.9299 0.3614 0.2876
Volume 397.7 Å³ per formula unit, formation energy -6849 kJ/mol

### Dy2NiB10
Space group Pbam (No. 55), 26 atoms in the conventional cell
Cell: a = 5.533 Å, b = 11.024 Å, c = 4.130 Å
Dy ×4 at 0.1865 0.3625 0.0000
Ni ×2 at 0.0000 0.0000 0.5000
B ×4 at 0.3740 0.0407 0.5000
B ×4 at 0.3402 0.1985 0.5000
B ×4 at 0.0286 0.1868 0.5000
B ×8 at 0.2004 0.1142 0.8013
Volume 125.9 Å³ per formula unit, formation energy -669 kJ/mol